Reaction energies between solids at 0 K (computed)

3 BaCl2 + 2 YBr3 → 3 BaBr2 + 2 YCl3   -4 ± 3 kcal/mol
6 CsBr + Gd2O3 → 3 Cs2O + 2 GdBr3   383 ± 7 kcal/mol
Ga2S3 + 2 ScI3 → 2 GaI3 + Sc2S3   -23 ± 7 kcal/mol
4 CsF + ZrSe2 → 2 Cs2Se + ZrF4   -1 ± 8 kcal/mol

---

3 K2S + 2 YI3 -> 6 KI + Y2S3   -796 ± 40 kJ/mol
SrS + CdI2 -> SrI2 + CdS   -37 ± 11 kJ/mol
3 BeSe + Zn3N2 -> Be3N2 + 3 ZnSe   -503 ± 40 kJ/mol
3 CdBr2 + Y2O3 -> 3 CdO + 2 YBr3   401 ± 20 kJ/mol

---

3 SrF2 + 2 GaN → Sr3N2 + 2 GaF3   14.54 ± 0.4 eV
2 AlBr3 + Nd2O3 → Al2O3 + 2 NdBr3   -5.88 ± 0.2 eV
4 NaI + ZrBr4 → 4 NaBr + ZrI4   -0.64 ± 0.09 eV

---

2 Mg3N2 + 3 ZrTe2 = 6 MgTe + Zr3N4   -147 ± 15 kcal/mol
2 RbF + CaI2 = 2 RbI + CaF2   -59 ± 1.2 kcal/mol
3 Rb2Te + 2 LaF3 = 6 RbF + La2Te3   57 ± 12 kcal/mol
3 BeSe + 2 ScCl3 = 3 BeCl2 + Sc2Se3   14 ± 10 kcal/mol
3 RbI + GaBr3 = 3 RbBr + GaI3   -4 ± 1.7 kcal/mol
2 AgCl + CdS = Ag2S + CdCl2   -4 ± 3 kcal/mol

---

3 AgF + LaBr3 = 3 AgBr + LaF3   −509 ± 7 kJ/mol
4 Li3N + 3 HfI4 = 12 LiI + Hf3N4   −2296 ± 100 kJ/mol
2 Rb2O + HfCl4 = 4 RbCl + HfO2   −1215 ± 18 kJ/mol
ScI3 + NdCl3 = ScCl3 + NdI3   −6 ± 6 kJ/mol

---

2 AgI + ZnCl2 -> 2 AgCl + ZnI2   73 ± 5 kJ/mol
2 NaI + Ag2S -> Na2S + 2 AgI   113 ± 15 kJ/mol
2 Sr3N2 + 3 ZrCl4 -> 6 SrCl2 + Zr3N4   -2624 ± 80 kJ/mol